Crystal structures (computed, ±6 kJ/mol per atom)

### LiBa4Rh4O12
Space group P-6m2 (No. 187), 21 atoms in the conventional cell
Cell: a = 5.697 Å, c = 9.790 Å
Ba ×1 at 0.3333 0.6667 0.5000; neighbours 12 O at 2.85–2.99 Å
Ba ×1 at 0.0000 0.0000 0.0000; neighbours 12 O at 2.85–2.91 Å
Ba ×2 at 0.6667 0.3333 0.2094; neighbours 12 O at 2.72–3.36 Å
Li ×1 at 0.6667 0.3333 0.5000; neighbours 3 O at 1.79 Å
Rh ×2 at 0.0000 0.0000 0.6369; neighbours 6 O at 1.99–2.01 Å
Rh ×2 at 0.3333 0.6667 0.1357; neighbours 6 O at 1.99–2.01 Å, 1 Rh at 2.66 Å
O ×3 at 0.8478 0.6956 0.5000; neighbours 1 Li at 1.79 Å, 2 Rh at 2.01 Å, 4 Ba at 2.85–3.36 Å
O ×3 at 0.4861 0.5139 0.0000; neighbours 2 Rh at 2.01 Å, 4 Ba at 2.72–2.85 Å
O ×6 at 0.1648 0.3296 0.2466; neighbours 2 Rh at 1.99 Å, 4 Ba at 2.87–2.99 Å
Volume 275.2 Å³ per formula unit, formation energy -3686 kJ/mol

### Na8Ca3SnP6O24
Space group P3 (No. 143), 126 atoms in the conventional cell
Cell: a = 9.107 Å, c = 22.263 Å
Na ×3 at 0.3411 0.3291 0.2324; neighbours 5 O at 2.24–2.67 Å
Na ×3 at 0.3557 0.0108 0.7315; neighbours 6 O at 2.26–2.87 Å
Na ×3 at 0.9732 0.6643 0.5816; neighbours 8 O at 2.26–2.93 Å
Na ×3 at 0.9686 0.3016 0.0905; neighbours 7 O at 2.38–2.70 Å
Na ×3 at 0.6336 0.0048 0.9098; neighbours 7 O at 2.38–2.67 Å
Na ×3 at 0.6584 0.6428 0.3983; neighbours 6 O at 2.37–3.02 Å
Na ×1 at 0.6667 0.3333 0.4910; neighbours 6 O at 2.43–2.47 Å
Na ×1 at 0.6667 0.3333 0.9963; neighbours 6 O at 2.30–2.70 Å
Na ×1 at 0.3333 0.6667 0.8268; neighbours 6 O at 2.59–2.63 Å
Na ×1 at 0.3333 0.6667 0.3308; neighbours 6 O at 2.44–2.66 Å
Na ×1 at 0.0000 0.0000 0.1692; neighbours 6 O at 2.33–2.55 Å
Na ×1 at 0.0000 0.0000 0.6667; neighbours 6 O at 2.35–2.80 Å
Ca ×1 at 0.6667 0.3333 0.3403; neighbours 6 O at 2.30–2.32 Å
Ca ×1 at 0.6667 0.3333 0.8417; neighbours 6 O at 2.28–2.32 Å
Ca ×1 at 0.6667 0.3333 0.6442; neighbours 6 O at 2.36 Å
Ca ×1 at 0.6667 0.3333 0.1441; neighbours 6 O at 2.28–2.38 Å
Ca ×1 at 0.3333 0.6667 0.6811; neighbours 6 O at 2.22–2.36 Å
Ca ×1 at 0.3333 0.6667 0.1873; neighbours 6 O at 2.24–2.33 Å
Ca ×1 at 0.0000 0.0000 0.0222; neighbours 6 O at 2.27–2.31 Å
Ca ×1 at 0.0000 0.0000 0.5189; neighbours 6 O at 2.28–2.44 Å
Ca ×1 at 0.0000 0.0000 0.3180; neighbours 6 O at 2.33–2.41 Å
Sn ×1 at 0.3333 0.6667 0.9822; neighbours 6 O at 2.00–2.11 Å
Sn ×1 at 0.3333 0.6667 0.4862; neighbours 6 O at 2.02 Å
Sn ×1 at 0.0000 0.0000 0.8278; neighbours 6 O at 2.03 Å
P ×3 at 0.9785 0.3211 0.2470; neighbours 4 O at 1.53–1.55 Å
P ×3 at 0.9776 0.6576 0.7562; neighbours 4 O at 1.52–1.58 Å
P ×3 at 0.6308 0.6598 0.5849; neighbours 4 O at 1.52–1.55 Å
P ×3 at 0.6241 0.9682 0.0778; neighbours 4 O at 1.51–1.59 Å
P ×3 at 0.2931 0.9886 0.9239; neighbours 4 O at 1.50–1.57 Å
P ×3 at 0.3074 0.3164 0.4258; neighbours 4 O at 1.52–1.58 Å
O ×3 at 0.8582 0.2640 0.3012; neighbours 1 P at 1.53 Å, 1 Ca at 2.30 Å, 2 Na at 2.38–2.57 Å
O ×3 at 0.9282 0.5343 0.8088; neighbours 1 P at 1.53 Å, 1 Ca at 2.28 Å, 2 Na at 2.38–2.68 Å
O ×3 at 0.4321 0.2940 0.7025; neighbours 1 P at 1.53 Å, 1 Ca at 2.37 Å, 3 Na at 2.40–2.87 Å
O ×3 at 0.4271 0.1320 0.1907; neighbours 1 P at 1.55 Å, 1 Ca at 2.28 Å, 2 Na at 2.40–2.47 Å
O ×3 at 0.5176 0.6037 0.6404; neighbours 1 P at 1.52 Å, 1 Ca at 2.22 Å, 2 Na at 2.31–2.69 Å
O ×3 at 0.5025 0.8892 0.1295; neighbours 1 P at 1.51 Å, 1 Ca at 2.24 Å, 2 Na at 2.61–2.67 Å
O ×3 at 0.1298 0.6621 0.0179; neighbours 1 P at 1.59 Å, 1 Sn at 2.00 Å, 1 Na at 2.65 Å
O ×3 at 0.1514 0.4691 0.5327; neighbours 1 P at 1.55 Å, 1 Sn at 2.02 Å, 1 Na at 2.93 Å
O ×3 at 0.2351 0.0063 0.9851; neighbours 1 P at 1.50 Å, 1 Ca at 2.27 Å, 1 Na at 2.48 Å
O ×3 at 0.2430 0.2300 0.4863; neighbours 1 P at 1.52 Å, 1 Na at 2.26 Å, 1 Ca at 2.28 Å
O ×3 at 0.7660 0.9348 0.3786; neighbours 1 P at 1.52 Å, 1 Ca at 2.33 Å, 1 Na at 2.37 Å
O ×3 at 0.7886 0.8562 0.8778; neighbours 1 P at 1.57 Å, 1 Sn at 2.04 Å, 1 Na at 2.50 Å
O ×3 at 0.6793 0.1523 0.4107; neighbours 1 P at 1.53 Å, 1 Ca at 2.32 Å, 3 Na at 2.45–2.56 Å
O ×3 at 0.6997 0.5478 0.9065; neighbours 1 P at 1.52 Å, 1 Ca at 2.32 Å, 3 Na at 2.41–2.70 Å
O ×3 at 0.6699 0.5192 0.5699; neighbours 1 P at 1.53 Å, 1 Ca at 2.36 Å, 3 Na at 2.41–2.68 Å
O ×3 at 0.6651 0.1503 0.0678; neighbours 1 P at 1.52 Å, 3 Na at 2.30–2.70 Å, 1 Ca at 2.38 Å
O ×3 at 0.2680 0.4346 0.7448; neighbours 1 P at 1.52 Å, 2 Na at 2.26–2.63 Å, 1 Ca at 2.36 Å
O ×3 at 0.3902 0.8829 0.2552; neighbours 1 P at 1.54 Å, 2 Na at 2.27–2.44 Å, 1 Ca at 2.33 Å
O ×3 at 0.3296 0.8375 0.9194; neighbours 1 P at 1.57 Å, 1 Sn at 2.11 Å, 3 Na at 2.41–2.67 Å
O ×3 at 0.3574 0.5095 0.4278; neighbours 1 P at 1.58 Å, 1 Sn at 2.03 Å, 3 Na at 2.47–3.02 Å
O ×3 at 0.0396 0.8256 0.0877; neighbours 1 P at 1.53 Å, 1 Ca at 2.31 Å, 3 Na at 2.38–2.69 Å
O ×3 at 0.0349 0.2061 0.5959; neighbours 1 P at 1.53 Å, 3 Na at 2.35–2.73 Å, 1 Ca at 2.44 Å
O ×3 at 0.0586 0.2086 0.2410; neighbours 1 P at 1.53 Å, 2 Na at 2.24–2.33 Å, 1 Ca at 2.41 Å
O ×3 at 0.9379 0.8038 0.7706; neighbours 1 P at 1.58 Å, 1 Sn at 2.03 Å, 2 Na at 2.40–2.80 Å
Volume 533.1 Å³ per formula unit, formation energy -10964 kJ/mol

### UMnC2
Space group Pnma (No. 62), 16 atoms in the conventional cell
Cell: a = 5.408 Å, b = 3.227 Å, c = 10.553 Å
U ×4 at 0.5861 0.2500 0.3575; neighbours 7 C at 2.36–2.49 Å, 7 Mn at 3.11–3.20 Å, 10 U at 3.23–4.78 Å
Mn ×4 at 0.9171 0.2500 0.5987; neighbours 5 C at 2.02–2.10 Å, 4 Mn at 2.78–3.23 Å, 7 U at 3.11–3.20 Å
C ×4 at 0.6604 0.2500 0.7466; neighbours 2 Mn at 2.09 Å, 4 U at 2.36–2.42 Å
C ×4 at 0.7285 0.2500 0.0102; neighbours 3 Mn at 2.02–2.04 Å, 3 U at 2.39–2.49 Å
Volume 46.0 Å³ per formula unit, formation energy -101 kJ/mol

### Mg2Lu3MoS8
Space group R-3m (No. 166), 42 atoms in the conventional cell
Cell: a = 7.661 Å, c = 18.424 Å
Lu ×9 at 0.3333 0.1667 0.6667; neighbours 6 S at 2.63–2.67 Å
Mg ×6 at 0.6667 0.3333 0.4586; neighbours 4 S at 2.40–2.47 Å
Mo ×3 at 0.0000 0.0000 0.5000; neighbours 6 S at 2.54 Å
S ×18 at 0.3112 0.1556 0.4195; neighbours 1 Mg at 2.47 Å, 1 Mo at 2.54 Å, 2 Lu at 2.67 Å
S ×6 at 0.0000 0.0000 0.7444; neighbours 1 Mg at 2.40 Å, 3 Lu at 2.63 Å
Volume 312.2 Å³ per formula unit, formation energy -2457 kJ/mol
Same arrangement of atoms: Mg2Lu3VS8, Mg2Dy3CrS8, Mg2Fe3VS8, Li2Ti3NbO8

### Sr2NiSi3
Space group P3m1 (No. 156), 6 atoms in the conventional cell
Cell: a = 3.984 Å, c = 9.698 Å
Sr ×1 at 0.6667 0.3333 0.2329; neighbours 9 Si at 3.18–3.76 Å, 3 Ni at 3.22 Å, 7 Sr at 3.98–4.52 Å
Sr ×1 at 0.6667 0.3333 0.7668; neighbours 9 Si at 3.18–3.76 Å, 3 Ni at 3.23 Å, 7 Sr at 3.98–4.52 Å
Si ×1 at 0.0000 0.0000 0.5401; neighbours 3 Si at 2.43 Å, 6 Sr at 3.18–3.76 Å
Si ×1 at 0.3333 0.6667 0.9999; neighbours 3 Ni at 2.30 Å, 6 Sr at 3.22 Å
Si ×1 at 0.3333 0.6667 0.4598; neighbours 3 Si at 2.43 Å, 6 Sr at 3.18–3.76 Å
Ni ×1 at 0.0000 0.0000 0.0004; neighbours 3 Si at 2.30 Å, 6 Sr at 3.22 Å
Volume 133.4 Å³ per formula unit, formation energy -227 kJ/mol

### BaMg6Ni
Space group Amm2 (No. 38), 16 atoms in the conventional cell
Cell: a = 4.517 Å, b = 6.190 Å, c = 14.767 Å
Ba ×2 at 0.0000 0.0000 0.7212; neighbours 12 Mg at 3.35–4.06 Å, 2 Ni at 3.46 Å, 2 Ba at 4.52 Å
Mg ×4 at 0.5000 0.2445 0.5463; neighbours 1 Ni at 2.70 Å, 6 Mg at 2.89–3.16 Å, 2 Ba at 3.75 Å
Mg ×2 at 0.5000 0.5000 0.8124; neighbours 4 Mg at 3.22 Å, 4 Ba at 4.06 Å
Mg ×4 at 0.0000 0.7569 0.9241; neighbours 2 Ni at 2.74 Å, 7 Mg at 2.89–3.36 Å, 1 Ba at 3.35 Å
Mg ×2 at 0.0000 0.5000 0.6273; neighbours 6 Mg at 3.01–3.36 Å, 2 Ba at 3.39 Å
Ni ×2 at 0.5000 0.0000 0.8982; neighbours 6 Mg at 2.70–2.74 Å, 2 Ba at 3.46 Å
Volume 206.5 Å³ per formula unit, formation energy 76 kJ/mol